## Relaxed crystal structures (calculated, ±6 kJ/mol per atom)

### Ac2ZnGa
Space group Fm-3m (No. 225), 16 atoms in the conventional cell
Cell: a = 7.752 Å
Ac ×8 at 0.2500 0.2500 0.2500; neighbours 4 Ga at 3.36 Å, 4 Zn at 3.36 Å, 6 Ac at 3.88 Å
Zn ×4 at 0.0000 0.0000 0.5000; neighbours 8 Ac at 3.36 Å
Ga ×4 at 0.0000 0.0000 0.0000; neighbours 8 Ac at 3.36 Å
Volume 116.5 Å³ per formula unit, formation energy -146 kJ/mol
Same arrangement of atoms: Ac2AgPb, Tm2OsAl, Er2CdIn, LiEu2Cd

### Sb2Te3Se3F12
Space group P2_12_12_1 (No. 19), 80 atoms in the conventional cell
Cell: a = 8.564 Å, b = 12.002 Å, c = 15.638 Å
Sb ×4 at 0.5168 0.5372 0.5459; neighbours 6 F at 1.87–1.89 Å
Sb ×4 at 0.0578 0.7184 0.7283; neighbours 6 F at 1.87–1.89 Å
Te ×4 at 0.6379 0.1740 0.5549; neighbours 2 Se at 2.48–2.50 Å
Te ×4 at 0.0415 0.1191 0.0545; neighbours 2 Se at 2.51–2.56 Å
Te ×4 at 0.6323 0.5059 0.8009; neighbours 2 Se at 2.52 Å
Se ×4 at 0.6074 0.7008 0.8606; neighbours 2 Te at 2.50–2.53 Å
Se ×4 at 0.6390 0.9296 0.6756; neighbours 2 Te at 2.51 Å
Se ×4 at 0.0008 0.9519 0.9548; neighbours 2 Te at 2.48–2.56 Å
F ×4 at 0.0782 0.7108 0.6086; neighbours 1 Sb at 1.88 Å
F ×4 at 0.1395 0.5749 0.7382; neighbours 1 Sb at 1.87 Å
F ×4 at 0.8469 0.5515 0.1118; neighbours 1 Sb at 1.89 Å
F ×4 at 0.4444 0.5985 0.6492; neighbours 1 Sb at 1.88 Å
F ×4 at 0.6284 0.9196 0.9471; neighbours 1 Sb at 1.88 Å
F ×4 at 0.9745 0.8618 0.7169; neighbours 1 Sb at 1.87 Å
F ×4 at 0.0371 0.7300 0.8476; neighbours 1 Sb at 1.88 Å
F ×4 at 0.0989 0.0209 0.5556; neighbours 1 Sb at 1.87 Å
F ×4 at 0.2608 0.7794 0.7367; neighbours 1 Sb at 1.89 Å
F ×4 at 0.8547 0.6564 0.7211; neighbours 1 Sb at 1.89 Å
F ×4 at 0.8724 0.8755 0.5142; neighbours 1 Sb at 1.87 Å
F ×4 at 0.6697 0.6508 0.5413; neighbours 1 Sb at 1.89 Å
Volume 401.8 Å³ per formula unit, formation energy -3351 kJ/mol

### KNa7V8O20
Space group Cc (No. 9), 144 atoms in the conventional cell
Cell: a = 28.721 Å, b = 10.996 Å, c = 5.335 Å, β = 90.42 °
K ×4 at 0.9337 0.8677 0.5009; neighbours 10 O at 2.49–3.48 Å
Na ×4 at 0.6786 0.6096 0.9984; neighbours 8 O at 2.28–2.85 Å
Na ×4 at 0.9284 0.3612 0.5030; neighbours 8 O at 2.33–2.83 Å
Na ×4 at 0.6790 0.1101 0.0021; neighbours 8 O at 2.28–2.88 Å
Na ×4 at 0.5727 0.1339 0.0003; neighbours 8 O at 2.25–2.87 Å
Na ×4 at 0.8198 0.3894 0.5022; neighbours 8 O at 2.29–2.85 Å
Na ×4 at 0.5730 0.6415 0.9989; neighbours 8 O at 2.24–2.94 Å
Na ×4 at 0.8194 0.8888 0.5026; neighbours 8 O at 2.29–2.84 Å
V ×4 at 0.8719 0.8754 0.9950; neighbours 6 O at 1.78–2.17 Å
V ×4 at 0.6252 0.6287 0.4890; neighbours 6 O at 1.77–2.13 Å
V ×4 at 0.8734 0.3778 0.9947; neighbours 6 O at 1.79–2.08 Å
V ×4 at 0.6253 0.1267 0.4911; neighbours 6 O at 1.78–2.09 Å
V ×4 at 0.5040 0.4048 0.0246; neighbours 4 O at 1.73–1.83 Å
V ×4 at 0.7491 0.6595 0.5437; neighbours 4 O at 1.73–1.86 Å
V ×4 at 0.5005 0.9140 0.0470; neighbours 4 O at 1.73–1.86 Å
V ×4 at 0.7486 0.1621 0.5449; neighbours 4 O at 1.73–1.86 Å
O ×4 at 0.6190 0.4893 0.2126; neighbours 2 V at 1.77–2.13 Å, 4 Na at 2.41–2.53 Å
O ×4 at 0.8683 0.7386 0.7266; neighbours 2 V at 1.79–2.08 Å, 3 Na at 2.47–2.51 Å, 1 K at 2.65 Å
O ×4 at 0.6198 0.9897 0.2198; neighbours 2 V at 1.78–2.09 Å, 4 Na at 2.39–2.51 Å
O ×4 at 0.8680 0.2422 0.7235; neighbours 2 V at 1.78–2.08 Å, 3 Na at 2.43–2.50 Å, 1 K at 2.68 Å
O ×4 at 0.8782 0.4920 0.7517; neighbours 2 V at 1.81–1.99 Å, 4 Na at 2.41–2.54 Å
O ×4 at 0.6307 0.2417 0.2452; neighbours 2 V at 1.83–1.98 Å, 4 Na at 2.39–2.52 Å
O ×4 at 0.8756 0.9924 0.7580; neighbours 2 V at 1.81–2.02 Å, 2 Na at 2.39–2.46 Å, 2 K at 2.57–2.61 Å
O ×4 at 0.6326 0.7430 0.2432; neighbours 2 V at 1.83–1.98 Å, 4 Na at 2.37–2.59 Å
O ×4 at 0.9467 0.8524 0.9913; neighbours 2 V at 1.75–2.17 Å, 1 Na at 2.41 Å, 3 K at 2.65–3.10 Å
O ×4 at 0.6957 0.5942 0.4732; neighbours 2 V at 1.73–2.06 Å, 3 Na at 2.30–2.85 Å
O ×4 at 0.9452 0.3590 0.9813; neighbours 2 V at 1.73–2.08 Å, 1 K at 2.52 Å, 2 Na at 2.59–2.83 Å
O ×4 at 0.6957 0.0948 0.4722; neighbours 2 V at 1.73–2.05 Å, 3 Na at 2.31–2.88 Å
O ×4 at 0.5537 0.1533 0.4734; neighbours 2 V at 1.74–2.08 Å, 3 Na at 2.33–2.87 Å
O ×4 at 0.8027 0.4047 0.9768; neighbours 2 V at 1.73–2.05 Å, 3 Na at 2.32–2.85 Å
O ×4 at 0.5558 0.6676 0.4582; neighbours 2 V at 1.73–2.04 Å, 3 Na at 2.25–2.94 Å
O ×4 at 0.8021 0.9026 0.9787; neighbours 2 V at 1.73–2.03 Å, 3 Na at 2.35–2.84 Å
O ×4 at 0.5092 0.4520 0.3523; neighbours 2 V at 1.83 Å, 1 Na at 2.24 Å, 2 K at 2.49–3.48 Å
O ×4 at 0.7488 0.6889 0.8871; neighbours 2 V at 1.84–1.86 Å, 2 Na at 2.28 Å
O ×4 at 0.5012 0.9362 0.3924; neighbours 2 V at 1.84–1.86 Å, 2 Na at 2.26–2.33 Å
O ×4 at 0.7488 0.1908 0.8879; neighbours 2 V at 1.84 Å, 2 Na at 2.28 Å
Volume 421.3 Å³ per formula unit, formation energy -8119 kJ/mol

### ZnAlH4O2F5
Space group Imma (No. 74), 52 atoms in the conventional cell
Cell: a = 7.148 Å, b = 10.334 Å, c = 6.453 Å
Al ×4 at 0.2500 0.2500 0.2500; neighbours 6 F at 1.79–1.83 Å
Zn ×4 at 0.5000 0.0000 0.5000; neighbours 2 O at 2.03 Å, 4 F at 2.04 Å
H ×16 at 0.1082 0.0920 0.6230; neighbours 1 O at 0.97 Å
O ×8 at 0.5000 0.5708 0.2069; neighbours 2 H at 0.97 Å, 1 Zn at 2.03 Å
F ×16 at 0.7121 0.8725 0.5588; neighbours 1 Al at 1.79 Å, 1 Zn at 2.04 Å
F ×4 at 0.5000 0.7500 0.8138; neighbours 2 Al at 1.83 Å
Volume 119.2 Å³ per formula unit, formation energy -2955 kJ/mol

### K2TlSbCl6
Space group Fm-3m (No. 225), 40 atoms in the conventional cell
Cell: a = 11.104 Å
K ×8 at 0.2500 0.2500 0.7500; neighbours 12 Cl at 3.93 Å
Tl ×4 at 0.5000 0.0000 0.0000; neighbours 6 Cl at 2.94 Å
Sb ×4 at 0.5000 0.5000 0.0000; neighbours 6 Cl at 2.61 Å
Cl ×24 at 0.2352 0.0000 0.0000; neighbours 1 Sb at 2.61 Å, 1 Tl at 2.94 Å, 4 K at 3.93 Å
Volume 342.3 Å³ per formula unit, formation energy -1358 kJ/mol
Same arrangement of atoms: Ba2LuBiO6, Ba2SrWO6, Sr2EuNbO6, K2TlSbF6

### CaAl2Si4O15
Space group P-1 (No. 2), 44 atoms in the conventional cell
Cell: a = 7.352 Å, b = 9.863 Å, c = 9.873 Å, α = 83.62 °, β = 75.95 °, γ = 75.45 °
Ca ×2 at 0.2926 0.7469 0.7462; neighbours 6 O at 2.27–2.83 Å
Al ×2 at 0.2703 0.4382 0.8260; neighbours 4 O at 1.71–1.79 Å
Al ×2 at 0.2688 0.8239 0.4366; neighbours 4 O at 1.71–1.79 Å
Si ×2 at 0.6910 0.4579 0.6974; neighbours 4 O at 1.58–1.64 Å
Si ×2 at 0.6898 0.6918 0.4596; neighbours 4 O at 1.58–1.64 Å
Si ×2 at 0.8570 0.6222 0.8549; neighbours 4 O at 1.59–1.63 Å
Si ×2 at 0.8569 0.8527 0.6200; neighbours 4 O at 1.59–1.63 Å
O ×2 at 0.7404 0.5440 0.5484; neighbours 2 Si at 1.62 Å
O ×2 at 0.8200 0.4858 0.7985; neighbours 2 Si at 1.62 Å
O ×2 at 0.8175 0.7942 0.4860; neighbours 2 Si at 1.62 Å
O ×2 at 0.2714 0.3302 0.7019; neighbours 1 Si at 1.58 Å, 1 Al at 1.71 Å
O ×2 at 0.2709 0.7045 0.3228; neighbours 1 Si at 1.58 Å, 1 Al at 1.71 Å
O ×2 at 0.0891 0.5988 0.8350; neighbours 1 Si at 1.63 Å, 1 Al at 1.79 Å, 1 Ca at 2.31 Å
O ×2 at 0.0889 0.8314 0.5960; neighbours 1 Si at 1.63 Å, 1 Al at 1.79 Å, 1 Ca at 2.30 Å
O ×2 at 0.7444 0.6475 0.0122; neighbours 1 Si at 1.59 Å, 1 Al at 1.71 Å
O ×2 at 0.7443 0.0113 0.6431; neighbours 1 Si at 1.59 Å, 1 Al at 1.72 Å
O ×2 at 0.7779 0.7606 0.7598; neighbours 2 Si at 1.63 Å
O ×2 at 0.4649 0.5227 0.7705; neighbours 1 Si at 1.64 Å, 1 Al at 1.78 Å, 1 Ca at 2.27 Å
O ×2 at 0.4632 0.7651 0.5221; neighbours 1 Si at 1.64 Å, 1 Al at 1.78 Å, 1 Ca at 2.28 Å
O ×2 at 0.3747 0.0110 0.8608; neighbours 2 O at 1.27 Å
O ×2 at 0.6253 0.0992 0.0591; neighbours 1 O at 1.27 Å, 1 Ca at 2.83 Å
O ×2 at 0.6705 0.9927 0.2542; neighbours 1 O at 1.27 Å, 1 Ca at 2.65 Å
Volume 335.6 Å³ per formula unit, formation energy -5878 kJ/mol